Relaxed crystal structures (calculated, ±0.03 eV/atom)

### BaCuAlWO5
Space group Amm2 (No. 38), 18 atoms in the conventional cell
Cell: a = 3.932 Å, b = 3.858 Å, c = 14.071 Å
Ba ×2 at 0.5000 0.0000 0.2271; neighbours 12 O at 2.75–2.96 Å
Al ×2 at 0.0000 0.0000 0.5946; neighbours 5 O at 1.83–1.97 Å
Cu ×2 at 0.5000 0.5000 0.5060; neighbours 5 O at 1.92–2.21 Å, 2 W at 2.73 Å
W ×2 at 0.0000 0.5000 0.3718; neighbours 6 O at 1.93–2.79 Å, 2 Cu at 2.73 Å
O ×2 at 0.5000 0.5000 0.3692; neighbours 1 Cu at 1.92 Å, 2 W at 1.97 Å, 2 Ba at 2.78 Å
O ×2 at 0.0000 0.0000 0.3752; neighbours 2 W at 1.93 Å, 2 Ba at 2.87 Å
O ×2 at 0.0000 0.5000 0.5699; neighbours 2 Al at 1.96 Å, 2 Cu at 2.16 Å, 1 W at 2.79 Å, 2 Ba at 2.96 Å
O ×2 at 0.5000 0.0000 0.5831; neighbours 2 Al at 1.97 Å, 2 Cu at 2.21 Å, 2 Ba at 2.80 Å
O ×2 at 0.0000 0.5000 0.2248; neighbours 1 Al at 1.83 Å, 1 W at 2.07 Å, 4 Ba at 2.75 Å
Volume 106.7 Å³ per formula unit, formation energy -2.183 eV/atom

### MgMn8O8F8
Space group P1 (No. 1), 25 atoms in the conventional cell
Cell: a = 4.743 Å, b = 4.751 Å, c = 12.436 Å, α = 88.46 °, β = 86.30 °, γ = 89.24 °
Mg ×1 at 0.5482 0.9768 0.0003; neighbours 3 F at 1.88–2.37 Å, 3 O at 1.92–2.19 Å
Mn ×1 at 0.0438 0.3689 0.0186; neighbours 2 O at 1.91–1.98 Å, 2 F at 1.99–2.10 Å, 1 Mn at 2.80 Å
Mn ×1 at 0.0219 0.9683 0.7511; neighbours 3 O at 1.85–1.95 Å, 3 F at 1.98–2.32 Å
Mn ×1 at 0.9821 0.0245 0.5079; neighbours 3 O at 1.81–2.08 Å, 3 F at 1.98–2.35 Å
Mn ×1 at 0.0640 0.9646 0.2625; neighbours 3 O at 2.04–2.10 Å, 3 F at 2.08–2.59 Å
Mn ×1 at 0.4846 0.4530 0.3853; neighbours 3 O at 1.90 Å, 3 F at 2.00–2.22 Å
Mn ×1 at 0.5259 0.5295 0.8568; neighbours 3 O at 1.82–1.98 Å, 3 F at 2.02–2.26 Å
Mn ×1 at 0.4645 0.4633 0.6239; neighbours 3 O at 1.89–1.94 Å, 3 F at 2.10–2.23 Å
Mn ×1 at 0.4999 0.4630 0.1441; neighbours 3 O at 1.81–2.01 Å, 2 F at 1.97–2.02 Å, 1 Mn at 2.80 Å
O ×1 at 0.2021 0.1621 0.6355; neighbours 3 Mn at 1.85–2.08 Å
O ×1 at 0.1920 0.1773 0.3947; neighbours 3 Mn at 1.81–2.08 Å
O ×1 at 0.2650 0.1630 0.1256; neighbours 3 Mn at 1.85–2.10 Å, 1 Mg at 2.19 Å
O ×1 at 0.3002 0.6636 0.7471; neighbours 3 Mn at 1.88–1.95 Å
O ×1 at 0.3188 0.6157 0.2619; neighbours 3 Mn at 1.81–2.04 Å
O ×1 at 0.6489 0.3664 0.9949; neighbours 3 Mn at 1.91–2.01 Å, 1 Mg at 1.92 Å
O ×1 at 0.6675 0.2994 0.5057; neighbours 3 Mn at 1.89–1.97 Å
O ×1 at 0.7674 0.8215 0.8674; neighbours 2 Mn at 1.82–1.94 Å, 1 Mg at 2.05 Å
F ×1 at 0.2518 0.2080 0.8790; neighbours 3 Mn at 2.02–2.32 Å, 1 Mg at 2.37 Å
F ×1 at 0.2469 0.7298 0.9884; neighbours 1 Mg at 1.88 Å, 2 Mn at 1.99–2.26 Å
F ×1 at 0.2528 0.6939 0.5063; neighbours 3 Mn at 2.02–2.15 Å
F ×1 at 0.7417 0.2809 0.7463; neighbours 3 Mn at 1.98–2.23 Å
F ×1 at 0.7470 0.2673 0.2505; neighbours 3 Mn at 2.02–2.22 Å
F ×1 at 0.7713 0.7900 0.6192; neighbours 3 Mn at 1.98–2.27 Å
F ×1 at 0.7678 0.7621 0.3785; neighbours 3 Mn at 2.00–2.35 Å
F ×1 at 0.7516 0.7872 0.1160; neighbours 2 Mn at 1.97–2.59 Å, 1 Mg at 1.97 Å
Volume 279.6 Å³ per formula unit, formation energy -2.382 eV/atom